Relaxed crystal structures (calculated, ±0.05 eV/atom)

SrAlIn
Space group C2/m (No. 12), 12 atoms in the conventional cell
Cell: a = 11.386 Å, b = 4.887 Å, c = 7.954 Å, β = 133.68 °
Sr ×4 at 0.4535 0.0000 0.7022; neighbours 6 Al at 3.33–3.58 Å, 6 In at 3.34–3.65 Å, 4 Sr at 4.02–4.15 Å
Al ×4 at 0.1541 0.0000 0.0947; neighbours 1 Al at 2.70 Å, 3 In at 2.85–2.98 Å, 6 Sr at 3.33–3.58 Å
In ×4 at 0.3318 0.5000 0.2654; neighbours 3 Al at 2.85–2.98 Å, 1 In at 2.97 Å, 6 Sr at 3.34–3.65 Å
Volume 80.0 Å³ per formula unit, formation energy -0.417 eV/atom

---

Sr11Al4In3
Space group Fm-3m (No. 225), 144 atoms in the conventional cell
Cell: a = 17.412 Å
Sr ×32 at 0.1309 0.8691 0.3691; neighbours 3 Al at 3.42 Å, 3 In at 3.57 Å, 10 Sr at 3.95–4.56 Å
Sr ×48 at 0.1687 0.8313 0.0000; neighbours 2 Al at 3.45 Å, 2 In at 3.52 Å, 10 Sr at 4.01–4.22 Å
Sr ×4 at 0.0000 0.0000 0.5000; neighbours 6 In at 3.83 Å, 8 Sr at 3.95 Å
Sr ×4 at 0.0000 0.0000 0.0000; neighbours 12 Sr at 4.15 Å
Al ×32 at 0.6946 0.8054 0.3054; neighbours 3 Al at 2.73 Å, 6 Sr at 3.42–3.45 Å
In ×24 at 0.0000 0.2803 0.0000; neighbours 9 Sr at 3.52–3.83 Å
Volume 659.9 Å³ per formula unit, formation energy -0.303 eV/atom
Same arrangement of atoms: Sr11Al4Sn3, Sr11Ga4Sn3

* * *

Relaxed crystal structures (±0.05 eV per atom)

Sr2Al3In
Space group Cm (No. 8), 12 atoms in the conventional cell
Cell: a = 11.258 Å, b = 4.837 Å, c = 7.906 Å, β = 134.21 °
Sr ×2 at 0.4521 0.0000 0.7010; neighbours 9 Al at 3.26–3.56 Å, 3 In at 3.48–3.56 Å, 6 Sr at 4.01–4.84 Å
Sr ×2 at 0.5467 0.0000 0.2963; neighbours 3 In at 3.29–3.40 Å, 9 Al at 3.31–3.65 Å, 6 Sr at 4.01–4.84 Å
Al ×2 at 0.6686 0.5000 0.7405; neighbours 3 Al at 2.78–2.85 Å, 1 In at 2.86 Å, 6 Sr at 3.29–3.65 Å
Al ×2 at 0.1541 0.0000 0.0861; neighbours 2 Al at 2.73–2.85 Å, 2 In at 2.84 Å, 6 Sr at 3.26–3.59 Å
Al ×2 at 0.8386 0.0000 0.8976; neighbours 3 Al at 2.73–2.78 Å, 1 In at 3.00 Å, 6 Sr at 3.31–3.56 Å
In ×2 at 0.3395 0.5000 0.2785; neighbours 4 Al at 2.84–3.00 Å, 6 Sr at 3.29–3.56 Å
Volume 154.3 Å³ per formula unit, formation energy -2.16 eV per formula unit

IrAl
Space group Pm-3m (No. 221), 2 atoms in the conventional cell
Cell: a = 2.982 Å
Al ×1 at 0.5000 0.5000 0.5000; neighbours 8 Ir at 2.58 Å, 6 Al at 2.98 Å
Ir ×1 at 0.0000 0.0000 0.0000; neighbours 8 Al at 2.58 Å, 6 Ir at 2.98 Å
Volume 26.5 Å³ per formula unit, formation energy -1.90 eV per formula unit
Same arrangement of atoms: VRu, FeCo, TiPt, TiCo